## Polymorphs of NpSb (computed, machine-learned potential, ±7 meV/atom)

a) Fm-3m, 60.6 Å³ per formula unit, energy above the lowest 0 meV/atom; a = 6.235 Å
   Np (0.000, 0.500, 0.500): 6 Sb at 3.12 Å, 12 Np at 4.41 Å
   Sb (0.000, 0.000, 0.500): 6 Np at 3.12 Å

b) P4/mmm, 52.0 Å³ per formula unit, energy above the lowest 143 meV/atom; a = 3.960 Å, c = 3.317 Å
   Np (0.500, 0.500, 0.000): 8 Sb at 3.25 Å, 6 Np at 3.32–3.96 Å
   Sb (0.000, 0.000, 0.500): 8 Np at 3.25 Å, 2 Sb at 3.32 Å